Relaxed crystal structure (computed, ±1.2 kcal/mol per atom)

KFe
Space group P-1 (No. 2), 4 atoms in the conventional cell
Cell: a = 3.005 Å, b = 6.297 Å, c = 6.592 Å, α = 108.88 °, β = 103.06 °, γ = 90.12 °
K ×2 at 0.5944 0.8142 0.6923
Fe ×2 at 0.1869 0.3870 0.8739
Volume 57.3 Å³ per formula unit, formation energy 43 kcal/mol


KFe2P2O11 polymorphs (±7 meV/atom)

1) P2_1/c, 217.6 Å³ per formula unit, energy above the lowest 0 meV/atom; a = 9.320 Å, b = 9.944 Å, c = 11.739 Å, β = 126.9 °
   K: 8 O at 2.64–3.21 Å
   Fe: 5 to 6 O at 1.74–2.23 Å
   P: 4 O at 1.51–1.56 Å
   O: 0 to 1 P at 1.51–1.56 Å, 0 to 3 Fe at 1.74–2.23 Å, 0 to 1 K at 2.64–3.21 Å, 0 to 1 O at 1.21 Å

2) P2_1/c, 217.3 Å³ per formula unit, energy above the lowest 4 meV/atom; a = 9.272 Å, b = 9.976 Å, c = 11.697 Å, β = 126.5 °
   K: 8 O at 2.64–3.27 Å
   Fe: 5 to 6 O at 1.74–2.22 Å
   P: 4 O at 1.51–1.56 Å
   O: 0 to 1 P at 1.51–1.56 Å, 0 to 3 Fe at 1.74–2.22 Å, 0 to 1 K at 2.64–3.27 Å, 0 to 1 O at 1.20 Å


KFeO2 polymorphs (±3 kJ/mol)

A) Pbca, 61.6 Å³ per formula unit, energy above the lowest 0.0 kJ/mol
   K: 9 O at 2.75–3.52 Å
   K: 7 O at 2.62–3.49 Å
   Fe: 4 O at 1.87 Å
   Fe: 4 O at 1.86 Å
   O: 2 Fe at 1.87 Å, 3 K at 2.62–2.81 Å
   O: 2 Fe at 1.87 Å, 4 K at 2.67–3.35 Å
   O: 2 Fe at 1.86 Å, 4 K at 2.75–3.33 Å
   O: 2 Fe at 1.86 Å, 5 K at 2.66–3.52 Å
B) P-1, 65.5 Å³ per formula unit, energy above the lowest 47.1 kJ/mol
   K: 6 O at 2.55–2.93 Å
   Fe: 4 O at 1.88–1.90 Å, 1 Fe at 2.61 Å
   O: 2 Fe at 1.88 Å, 2 K at 2.55 Å
   O: 2 Fe at 1.90 Å, 4 K at 2.89–2.93 Å
C) C2/m, 61.8 Å³ per formula unit, energy above the lowest 42.5 kJ/mol
   K: 8 O at 2.64–3.52 Å
   Fe: 4 O at 1.88 Å, 1 Fe at 2.58 Å
   O: 2 Fe at 1.88 Å, 3 K at 2.64–2.75 Å
   O: 2 Fe at 1.88 Å, 5 K at 2.77–3.52 Å


Relaxed crystal structure (±0.03 eV/atom)

### KLi4FeO5
Space group P-1 (No. 2), 22 atoms in the conventional cell
Cell: a = 5.599 Å, b = 5.669 Å, c = 7.705 Å, α = 88.64 °, β = 77.34 °, γ = 61.31 °
K ×2 at 0.4109 0.7376 0.4021; neighbours 11 O at 2.64–3.47 Å
Li ×2 at 0.3573 0.4215 0.1146; neighbours 5 O at 1.95–2.18 Å
Li ×2 at 0.3409 0.9896 0.1189; neighbours 5 O at 1.86–2.20 Å
Li ×2 at 0.9125 0.4102 0.1274; neighbours 5 O at 1.89–2.28 Å
Li ×2 at 0.1169 0.2980 0.4138; neighbours 4 O at 1.86–2.02 Å
Fe ×2 at 0.8530 0.9493 0.1808; neighbours 6 O at 1.79–2.03 Å
O ×2 at 0.2187 0.7801 0.0052; neighbours 4 Li at 1.93–2.07 Å, 2 Fe at 1.98–2.03 Å, 1 K at 3.42 Å
O ×2 at 0.7374 0.7591 0.0499; neighbours 5 Li at 1.86–1.95 Å, 1 Fe at 1.90 Å, 1 K at 2.96 Å
O ×2 at 0.4944 0.1561 0.2955; neighbours 1 Fe at 1.79 Å, 3 Li at 1.87–2.20 Å, 3 K at 2.64–3.20 Å
O ×2 at 0.9738 0.1347 0.2925; neighbours 1 Fe at 1.81 Å, 3 Li at 1.86–1.98 Å, 3 K at 2.66–3.31 Å
O ×2 at 0.9744 0.6650 0.3191; neighbours 1 Fe at 1.84 Å, 4 Li at 2.00–2.28 Å, 3 K at 2.87–3.47 Å
Volume 104.2 Å³ per formula unit, formation energy -1.790 eV/atom


Relaxed crystal structure (±0.03 eV per atom)

### KMgFeP2O8
Space group P2_1/c (No. 14), 52 atoms in the conventional cell
Cell: a = 5.150 Å, b = 14.450 Å, c = 9.157 Å, β = 105.08 °
K ×4 at 0.1702 0.3219 0.3217
Mg ×4 at 0.2410 0.0490 0.4670
Fe ×4 at 0.7721 0.1283 0.1161
P ×4 at 0.7438 0.1729 0.4632
P ×4 at 0.3085 0.0070 0.1805
O ×4 at 0.8869 0.2435 0.0551
O ×4 at 0.7636 0.1893 0.3013
O ×4 at 0.9121 0.0868 0.5295
O ×4 at 0.4534 0.1665 0.4698
O ×4 at 0.5017 0.9885 0.3340
O ×4 at 0.0585 0.0488 0.2236
O ×4 at 0.4160 0.0784 0.0869
O ×4 at 0.2282 0.9186 0.0895
Volume 164.5 Å³ per formula unit, formation energy -33.69 eV per formula unit


KMgFeS2O8 polymorphs (±2 kcal/mol)

A) P1, 218.5 Å³ per formula unit, relative energy 26.2 kcal/mol; a = 4.815 Å, b = 4.818 Å, c = 10.699 Å, α = 77.1 °, β = 77.2 °, γ = 65.9 °
   K: 5 O at 2.61–3.35 Å
   Mg: 3 O at 2.00–2.04 Å
   Fe: 6 O at 1.98–2.36 Å
   S: 4 O at 1.44–1.49 Å
   O: 1 S at 1.44–1.49 Å, 0 to 1 Fe at 1.98–2.36 Å, 0 to 3 K at 2.61–3.35 Å, 0 to 1 Mg at 2.00–2.04 Å
B) P1, 172.8 Å³ per formula unit, relative energy 0.0 kcal/mol; a = 5.276 Å, b = 5.302 Å, c = 6.762 Å, α = 80.4 °, β = 80.4 °, γ = 68.8 °
   K: 9 O at 2.55–3.01 Å
   Mg: 5 O at 1.95–2.20 Å
   Fe: 4 O at 2.08–2.22 Å
   S: 4 O at 1.45–1.51 Å
   O: 1 S at 1.45–1.51 Å, 0 to 1 Fe at 2.08–2.22 Å, 0 to 2 K at 2.55–3.01 Å, 0 to 1 Mg at 1.95–2.20 Å


Relaxed crystal structures (±0.05 eV per atom)

### KHO
Space group Cmc2_1 (No. 36), 12 atoms in the conventional cell
Cell: a = 3.902 Å, b = 10.510 Å, c = 3.933 Å
K ×4 at 0.0000 0.1405 0.2359
H ×4 at 0.0000 0.4649 0.1028
O ×4 at 0.0000 0.3927 0.2559
Volume 40.3 Å³ per formula unit, formation energy -4.52 eV per formula unit

---

### KH4P2O8
Space group P2_1/c (No. 14), 60 atoms in the conventional cell
Cell: a = 8.054 Å, b = 10.647 Å, c = 9.426 Å, β = 117.13 °
K ×4 at 0.2025 0.6041 0.6631
P ×4 at 0.6338 0.7701 0.7910
P ×4 at 0.1054 0.9040 0.7345
H ×4 at 0.7300 0.5702 0.6428
H ×4 at 0.5843 0.4108 0.8045
H ×4 at 0.9330 0.7753 0.8671
H ×4 at 0.5604 0.7447 0.9861
O ×4 at 0.8419 0.7890 0.9112
O ×4 at 0.6020 0.6902 0.6507
O ×4 at 0.2050 0.8983 0.6356
O ×4 at 0.5343 0.7077 0.8802
O ×4 at 0.8065 0.5039 0.6272
O ×4 at 0.0846 0.7829 0.8095
O ×4 at 0.8916 0.9350 0.6406
O ×4 at 0.5568 0.9058 0.7439
Volume 179.8 Å³ per formula unit, formation energy -26.72 eV per formula unit

---

### KH2PO4
Space group P2_1 (No. 4), 64 atoms in the conventional cell
Cell: a = 7.052 Å, b = 14.597 Å, c = 7.428 Å, β = 92.21 °
K ×2 at 0.3386 0.7092 0.2821
K ×2 at 0.1996 0.9037 0.6307
K ×2 at 0.3712 0.1982 0.2304
K ×2 at 0.0777 0.4360 0.8512
P ×2 at 0.1243 0.6869 0.7714
P ×2 at 0.4075 0.9432 0.1465
P ×2 at 0.1805 0.1762 0.7379
P ×2 at 0.2931 0.4402 0.3660
H ×2 at 0.3275 0.5925 0.8961
H ×2 at 0.9756 0.6046 0.5636
H ×2 at 0.5515 0.8750 0.9286
H ×2 at 0.2992 0.0421 0.9435
H ×2 at 0.0281 0.2490 0.9513
H ×2 at 0.2393 0.2954 0.5629
H ×2 at 0.4237 0.5257 0.5752
H ×2 at 0.0737 0.5310 0.2557
O ×2 at 0.2369 0.6398 0.9364
O ×2 at 0.9918 0.6059 0.6978
O ×2 at 0.2547 0.7182 0.6312
O ×2 at 0.0021 0.7591 0.8539
O ×2 at 0.5340 0.8663 0.0618
O ×2 at 0.2729 0.9779 0.9846
O ×2 at 0.5333 0.0227 0.2079
O ×2 at 0.2920 0.9003 0.2868
O ×2 at 0.0415 0.2492 0.8143
O ×2 at 0.2822 0.2302 0.5850
O ×2 at 0.0677 0.0990 0.6492
O ×2 at 0.3238 0.1448 0.8790
O ×2 at 0.4013 0.5277 0.4422
O ×2 at 0.1581 0.4816 0.2116
O ×2 at 0.4274 0.3774 0.2750
O ×2 at 0.1808 0.3971 0.5119
Volume 95.5 Å³ per formula unit, formation energy -16.47 eV per formula unit

---

### K2H2P2O7
Space group P-1 (No. 2), 78 atoms in the conventional cell
Cell: a = 6.738 Å, b = 9.133 Å, c = 17.293 Å, α = 90.08 °, β = 91.40 °, γ = 107.31 °
K ×2 at 0.7723 0.5910 0.0442
K ×2 at 0.2366 0.3969 0.5506
K ×2 at 0.6189 0.1673 0.9135
K ×2 at 0.3567 0.8438 0.4171
K ×2 at 0.7303 0.5603 0.2446
K ×2 at 0.6324 0.8421 0.7484
P ×2 at 0.1256 0.0387 0.6673
P ×2 at 0.9032 0.9584 0.1588
P ×2 at 0.1714 0.7418 0.6166
P ×2 at 0.8398 0.2558 0.1156
P ×2 at 0.8056 0.5113 0.6627
P ×2 at 0.2072 0.4854 0.1672
H ×2 at 0.7433 0.8780 0.9410
H ×2 at 0.2409 0.1206 0.4429
H ×2 at 0.5420 0.7501 0.9253
H ×2 at 0.4478 0.2458 0.4301
H ×2 at 0.5083 0.1741 0.7327
H ×2 at 0.7443 0.2237 0.7526
O ×2 at 0.0605 0.9814 0.7530
O ×2 at 0.2470 0.9195 0.6423
O ×2 at 0.7859 0.0734 0.1230
O ×2 at 0.2850 0.1913 0.6687
O ×2 at 0.7534 0.8036 0.1534
O ×2 at 0.9295 0.0124 0.6216
O ×2 at 0.1135 0.9918 0.1265
O ×2 at 0.1148 0.7236 0.5332
O ×2 at 0.8738 0.3015 0.0337
O ×2 at 0.3350 0.6758 0.6464
O ×2 at 0.6770 0.3022 0.1570
O ×2 at 0.9644 0.6827 0.6662
O ×2 at 0.0585 0.3106 0.1631
O ×2 at 0.9245 0.3981 0.6635
O ×2 at 0.0797 0.5925 0.1618
O ×2 at 0.6424 0.4977 0.6022
O ×2 at 0.3837 0.5051 0.1151
O ×2 at 0.6990 0.5156 0.7455
O ×2 at 0.6268 0.8087 0.9675
O ×2 at 0.3704 0.1775 0.4692
O ×2 at 0.6216 0.1355 0.7499
Volume 169.3 Å³ per formula unit, formation energy -28.93 eV per formula unit


K2H2P2O7 polymorphs (±2 kcal/mol)

1) P-1, 180.0 Å³ per formula unit, relative energy 0.0 kcal/mol; a = 8.073 Å, b = 8.163 Å, c = 11.078 Å, α = 82.4 °, β = 84.4 °, γ = 89.1 °
   K: 7 to 9 O at 2.65–3.53 Å
   P: 4 O at 1.47–1.63 Å
   H: 1 O at 0.97 Å
   O: 0 to 2 P at 1.47–1.63 Å, 1 to 3 K at 2.65–3.53 Å, 0 to 2 H at 0.97 Å

2) P-1, 169.3 Å³ per formula unit, relative energy 1.0 kcal/mol; a = 6.738 Å, b = 9.133 Å, c = 17.293 Å, α = 90.1 °, β = 91.4 °, γ = 107.3 °
   K: 8 to 10 O at 2.65–3.42 Å
   P: 4 O at 1.47–1.62 Å
   H: 1 O at 0.97 Å
   O: 0 to 2 P at 1.47–1.62 Å, 1 to 4 K at 2.65–3.42 Å, 0 to 2 H at 0.97 Å

3) P-1, 186.3 Å³ per formula unit, relative energy 138.8 kcal/mol; a = 6.904 Å, b = 7.339 Å, c = 8.618 Å, α = 89.5 °, β = 67.6 °, γ = 68.9 °
   K: 7 O at 2.61–3.16 Å
   P: 3 to 4 O at 1.49–1.74 Å
   H: 1 O at 0.99–1.03 Å
   O: 0 to 1 O at 1.50 Å, 1 to 4 K at 2.61–3.16 Å, 0 to 2 P at 1.49–1.74 Å, 0 to 1 H at 0.99–1.03 Å

4) P-1, 178.8 Å³ per formula unit, relative energy 3.5 kcal/mol; a = 7.847 Å, b = 8.288 Å, c = 11.197 Å, α = 84.1 °, β = 81.3 °, γ = 86.4 °
   K: 7 to 8 O at 2.59–3.41 Å
   P: 4 O at 1.47–1.63 Å
   H: 1 O at 0.96 Å
   O: 0 to 2 P at 1.47–1.63 Å, 1 to 3 K at 2.59–3.41 Å, 0 to 2 H at 0.96 Å

5) P-1, 180.4 Å³ per formula unit, relative energy 135.1 kcal/mol; a = 6.382 Å, b = 7.677 Å, c = 7.844 Å, α = 106.2 °, β = 101.0 °, γ = 91.8 °
   K: 8 to 9 O at 2.65–3.51 Å
   P: 3 to 4 O at 1.47–1.73 Å, 0 to 1 P at 2.40 Å
   H: 1 O at 0.98 Å
   O: 0 to 1 H at 0.98 Å, 0 to 1 O at 1.46 Å, 1 to 3 K at 2.65–3.51 Å, 0 to 2 P at 1.47–1.73 Å


KMgH5P2O9 polymorphs (±3 kcal/mol)

A) Pna2_1, 192.1 Å³ per formula unit, energy above the lowest 0.0 kcal/mol; a = 15.409 Å, b = 6.439 Å, c = 7.744 Å
   K: 9 O at 2.75–3.34 Å
   Mg: 6 O at 2.03–2.13 Å
   P: 4 O at 1.49–1.64 Å
   H: 1 O at 0.97–1.04 Å
   O: 0 to 2 P at 1.49–1.64 Å, 0 to 1 Mg at 2.03–2.13 Å, 0 to 2 K at 2.75–3.34 Å, 0 to 2 H at 0.97–1.04 Å
B) Pna2_1, 214.7 Å³ per formula unit, energy above the lowest 176.0 kcal/mol; a = 10.916 Å, b = 8.630 Å, c = 9.117 Å
   K: 9 O at 2.63–3.37 Å
   Mg: 5 O at 1.97–2.09 Å
   P: 3 to 4 O at 1.48–1.78 Å
   H: 1 O at 0.97–1.03 Å
   O: 0 to 2 P at 1.48–1.78 Å, 0 to 1 Mg at 1.97–2.09 Å, 0 to 2 K at 2.63–3.37 Å, 0 to 2 H at 0.97–1.03 Å, 0 to 1 O at 1.46 Å